Relaxed crystal structures (calculated, machine-learned potential, ±0.03 eV/atom)

K2SmCPO7
Space group P2_1/m (No. 11), 24 atoms in the conventional cell
Cell: a = 5.513 Å, b = 7.179 Å, c = 10.026 Å, β = 90.99 °
K ×4 at 0.2453 0.4796 0.7887; neighbours 7 O at 2.57–3.41 Å
Sm ×2 at 0.7056 0.7500 0.6156; neighbours 7 O at 2.31–3.20 Å
P ×2 at 0.7938 0.2500 0.5705; neighbours 4 O at 1.54 Å
C ×2 at 0.7572 0.7500 0.8931; neighbours 3 O at 1.24–1.31 Å
O ×2 at 0.2103 0.2500 0.9839; neighbours 1 C at 1.24 Å, 2 K at 2.57 Å
O ×2 at 0.5443 0.7500 0.8354; neighbours 1 C at 1.30 Å, 1 Sm at 2.39 Å, 2 K at 2.58 Å
O ×2 at 0.9379 0.7500 0.8097; neighbours 1 C at 1.31 Å, 1 Sm at 2.31 Å, 2 K at 2.59 Å
O ×4 at 0.6919 0.0740 0.6361; neighbours 1 P at 1.54 Å, 1 Sm at 2.34 Å, 2 K at 2.95–3.41 Å
O ×2 at 0.2817 0.7500 0.5791; neighbours 1 P at 1.55 Å, 2 Sm at 2.36–3.20 Å, 2 K at 2.87 Å
O ×2 at 0.0740 0.2500 0.5804; neighbours 1 P at 1.55 Å, 1 Sm at 2.33 Å, 2 K at 2.81 Å
Volume 198.4 Å³ per formula unit, formation energy -2.626 eV/atom

KSnCPO7
Space group P-1 (No. 2), 22 atoms in the conventional cell
Cell: a = 4.942 Å, b = 6.310 Å, c = 9.501 Å, α = 87.16 °, β = 81.84 °, γ = 85.16 °
K ×2 at 0.3982 0.2499 0.1553; neighbours 9 O at 2.68–3.33 Å
Sn ×2 at 0.7648 0.7450 0.3438; neighbours 6 O at 2.00–2.07 Å
P ×2 at 0.8003 0.2380 0.4344; neighbours 4 O at 1.53 Å
C ×2 at 0.9759 0.7238 0.0904; neighbours 3 O at 1.22–1.33 Å
O ×2 at 0.9184 0.2770 0.0340; neighbours 1 C at 1.22 Å, 2 K at 2.68–2.77 Å
O ×2 at 0.7110 0.7764 0.1318; neighbours 1 C at 1.33 Å, 1 Sn at 2.07 Å, 2 K at 2.87–3.25 Å
O ×2 at 0.1093 0.6722 0.2006; neighbours 1 C at 1.33 Å, 1 Sn at 2.06 Å, 1 K at 2.94 Å
O ×2 at 0.6731 0.4362 0.3622; neighbours 1 P at 1.53 Å, 1 Sn at 2.03 Å, 1 K at 2.89 Å
O ×2 at 0.8289 0.0611 0.3283; neighbours 1 P at 1.53 Å, 1 Sn at 2.04 Å, 2 K at 3.00–3.33 Å
O ×2 at 0.3773 0.8260 0.4271; neighbours 1 P at 1.53 Å, 1 Sn at 2.00 Å
O ×2 at 0.0859 0.2797 0.4683; neighbours 1 P at 1.54 Å, 1 Sn at 2.02 Å, 1 K at 3.16 Å
Volume 146.0 Å³ per formula unit, formation energy -2.128 eV/atom

K2SnCPO7
Space group P2_1/m (No. 11), 24 atoms in the conventional cell
Cell: a = 5.924 Å, b = 6.770 Å, c = 9.722 Å, β = 91.64 °
K ×4 at 0.7328 0.0162 0.2770; neighbours 6 O at 2.60–2.82 Å
Sn ×2 at 0.1768 0.7500 0.1205; neighbours 6 O at 2.13–2.81 Å
P ×2 at 0.2561 0.2500 0.0795; neighbours 4 O at 1.51–1.56 Å
C ×2 at 0.2534 0.7500 0.3856; neighbours 3 O at 1.23–1.32 Å
O ×2 at 0.7130 0.2500 0.4886; neighbours 1 C at 1.23 Å, 2 K at 2.60 Å
O ×2 at 0.0526 0.7500 0.3254; neighbours 1 C at 1.31 Å, 1 Sn at 2.14 Å, 2 K at 2.65 Å
O ×2 at 0.4167 0.7500 0.2967; neighbours 1 C at 1.32 Å, 1 Sn at 2.19 Å, 2 K at 2.61 Å
O ×4 at 0.1492 0.0671 0.1489; neighbours 1 P at 1.55 Å, 1 Sn at 2.17 Å, 1 K at 2.82 Å
O ×2 at 0.8229 0.7500 0.0753; neighbours 1 P at 1.56 Å, 1 Sn at 2.13 Å, 2 K at 2.73 Å
O ×2 at 0.5107 0.2500 0.0920; neighbours 1 P at 1.51 Å, 2 K at 2.71 Å, 1 Sn at 2.81 Å
Volume 194.9 Å³ per formula unit, formation energy -2.030 eV/atom

K3SrCPO7
Space group P2_1/m (No. 11), 26 atoms in the conventional cell
Cell: a = 5.567 Å, b = 7.418 Å, c = 9.938 Å, β = 90.96 °
K ×2 at 0.7419 0.2500 0.4182; neighbours 6 O at 2.72–2.83 Å
K ×4 at 0.2482 0.0028 0.2509; neighbours 7 O at 2.60–3.14 Å
Sr ×2 at 0.7263 0.7500 0.1225; neighbours 7 O at 2.41–3.22 Å
P ×2 at 0.7995 0.2500 0.0907; neighbours 4 O at 1.54 Å
C ×2 at 0.7522 0.7500 0.4254; neighbours 3 O at 1.28 Å
O ×2 at 0.2375 0.2500 0.4455; neighbours 1 C at 1.28 Å, 4 K at 2.67–2.83 Å
O ×2 at 0.5468 0.7500 0.3632; neighbours 1 C at 1.29 Å, 1 Sr at 2.61 Å, 3 K at 2.72 Å
O ×2 at 0.9469 0.7500 0.3564; neighbours 1 C at 1.29 Å, 1 Sr at 2.61 Å, 3 K at 2.74–2.81 Å
O ×4 at 0.7120 0.0809 0.1660; neighbours 1 P at 1.54 Å, 1 Sr at 2.49 Å, 3 K at 2.79–3.14 Å
O ×2 at 0.0766 0.2500 0.0912; neighbours 1 P at 1.54 Å, 1 Sr at 2.41 Å, 2 K at 2.60 Å
O ×2 at 0.2906 0.7500 0.0573; neighbours 1 P at 1.55 Å, 2 Sr at 2.50–3.22 Å, 2 K at 2.70 Å
Volume 205.2 Å³ per formula unit, formation energy -2.523 eV/atom

K2TbCPO7
Space group P2_1/m (No. 11), 24 atoms in the conventional cell
Cell: a = 5.565 Å, b = 7.096 Å, c = 9.971 Å, β = 91.21 °
K ×4 at 0.2503 0.4802 0.2863; neighbours 7 O at 2.57–3.39 Å
Tb ×2 at 0.7075 0.7500 0.1197; neighbours 6 O at 2.28–2.35 Å
P ×2 at 0.7919 0.2500 0.0686; neighbours 4 O at 1.53 Å
C ×2 at 0.7665 0.7500 0.3945; neighbours 3 O at 1.24–1.31 Å
O ×2 at 0.1977 0.2500 0.4821; neighbours 1 C at 1.24 Å, 2 K at 2.57 Å
O ×2 at 0.5539 0.7500 0.3378; neighbours 1 C at 1.30 Å, 1 Tb at 2.35 Å, 2 K at 2.60 Å
O ×2 at 0.9431 0.7500 0.3091; neighbours 1 C at 1.31 Å, 1 Tb at 2.28 Å, 2 K at 2.58 Å
O ×4 at 0.7006 0.0718 0.1384; neighbours 1 P at 1.53 Å, 1 Tb at 2.29 Å, 2 K at 2.96–3.39 Å
O ×2 at 0.3022 0.7500 0.0786; neighbours 1 P at 1.55 Å, 1 Tb at 2.28 Å, 2 K at 2.84 Å
O ×2 at 0.0701 0.2500 0.0691; neighbours 1 P at 1.55 Å, 1 Tb at 2.28 Å, 2 K at 2.88 Å
Volume 196.8 Å³ per formula unit, formation energy -2.639 eV/atom

KTiCPO7
Space group P-1 (No. 2), 22 atoms in the conventional cell
Cell: a = 5.073 Å, b = 6.170 Å, c = 9.238 Å, α = 87.56 °, β = 81.17 °, γ = 85.92 °
K ×2 at 0.3946 0.2458 0.1644; neighbours 10 O at 2.74–3.45 Å
Ti ×2 at 0.7633 0.7494 0.3402; neighbours 6 O at 1.90–1.99 Å, 1 C at 2.40 Å
P ×2 at 0.7945 0.2398 0.4419; neighbours 4 O at 1.52 Å
C ×2 at 0.9778 0.7265 0.0902; neighbours 3 O at 1.22–1.34 Å, 1 Ti at 2.40 Å
O ×2 at 0.9177 0.2725 0.0376; neighbours 1 C at 1.22 Å, 2 K at 2.74–2.84 Å
O ×2 at 0.7175 0.7742 0.1343; neighbours 1 C at 1.34 Å, 1 Ti at 1.95 Å, 2 K at 2.91–3.24 Å
O ×2 at 0.0993 0.6792 0.2045; neighbours 1 C at 1.32 Å, 1 Ti at 1.99 Å, 1 K at 2.98 Å
O ×2 at 0.6886 0.4460 0.3664; neighbours 1 P at 1.53 Å, 1 Ti at 1.93 Å, 1 K at 2.92 Å
O ×2 at 0.8261 0.0599 0.3312; neighbours 1 P at 1.52 Å, 1 Ti at 1.96 Å, 2 K at 3.00–3.31 Å
O ×2 at 0.4023 0.8239 0.4222; neighbours 1 P at 1.54 Å, 1 Ti at 1.90 Å, 1 K at 3.45 Å
O ×2 at 0.0659 0.2750 0.4872; neighbours 1 P at 1.53 Å, 1 Ti at 1.92 Å, 1 K at 3.19 Å
Volume 142.4 Å³ per formula unit, formation energy -2.476 eV/atom